Crystal structures (computed, ±0.05 eV/atom)

Li4Nd3Ge4
Space group Immm (No. 71), 22 atoms in the conventional cell
Cell: a = 4.387 Å, b = 6.792 Å, c = 14.574 Å
Li ×8 at 0.5000 0.8103 0.1707
Nd ×2 at 0.0000 0.0000 0.0000
Nd ×4 at 0.0000 0.5000 0.1312
Ge ×4 at 0.0000 0.1853 0.5000
Ge ×4 at 0.5000 0.5000 0.2869
Volume 217.1 Å³ per formula unit, formation energy -0.732 eV/atom

LiMoP2O8
Space group C2/c (No. 15), 48 atoms in the conventional cell
Cell: a = 8.958 Å, b = 4.608 Å, c = 13.590 Å, β = 95.12 °
Li ×4 at 0.0000 0.0709 0.7500
Mo ×4 at 0.5000 0.5000 0.0000
P ×8 at 0.3373 0.0252 0.6235
O ×8 at 0.4425 0.2929 0.6223
O ×8 at 0.3960 0.1800 0.0395
O ×8 at 0.1542 0.3615 0.7836
O ×8 at 0.3190 0.3748 0.4179
Volume 139.7 Å³ per formula unit, formation energy -2.278 eV/atom

Cu3Bi4V2O14
Space group P-1 (No. 2), 23 atoms in the conventional cell
Cell: a = 5.289 Å, b = 7.862 Å, c = 8.036 Å, α = 74.73 °, β = 89.53 °, γ = 70.37 °
V ×2 at 0.7443 0.4286 0.7538
Cu ×2 at 0.3595 0.2238 0.0247
Cu ×1 at 0.0000 0.0000 0.0000
Bi ×2 at 0.8900 0.2046 0.3005
Bi ×2 at 0.5725 0.8455 0.3609
O ×2 at 0.7093 0.0712 0.1456
O ×2 at 0.7759 0.9591 0.8304
O ×2 at 0.0003 0.3396 0.9135
O ×2 at 0.4639 0.3904 0.8415
O ×2 at 0.8163 0.3187 0.5937
O ×2 at 0.6628 0.6694 0.6742
O ×2 at 0.7523 0.0021 0.4949
Volume 302.4 Å³ per formula unit, formation energy -1.513 eV/atom


Crystal structure (±5 kJ/mol per atom)

ZrPd3
Space group P6_3/mmc (No. 194), 16 atoms in the conventional cell
Cell: a = 5.595 Å, c = 9.197 Å
Zr ×2 at 0.6667 0.3333 0.7500; neighbours 12 Pd at 2.80 Å, 6 Zr at 3.97 Å
Zr ×2 at 0.0000 0.0000 0.5000; neighbours 12 Pd at 2.80–2.83 Å, 6 Zr at 3.97 Å
Pd ×6 at 0.5000 0.5000 0.0000; neighbours 8 Pd at 2.80 Å, 4 Zr at 2.80 Å
Pd ×6 at 0.8304 0.6607 0.2500; neighbours 8 Pd at 2.75–2.85 Å, 4 Zr at 2.80–2.83 Å
Volume 62.3 Å³ per formula unit, formation energy −341 kJ/mol